Crystal structures (computed, from a machine-learned potential, ±5 kJ/mol per atom)

### MnH16C4N2Cl4
Space group Pbca (No. 61), 108 atoms in the conventional cell
Cell: a = 7.122 Å, b = 21.980 Å, c = 7.281 Å
Mn ×4 at 0.0000 0.5000 0.0000
H ×8 at 0.5177 0.7126 0.1983
H ×8 at 0.0109 0.3994 0.6541
H ×8 at 0.0122 0.8340 0.1997
H ×8 at 0.1827 0.3324 0.4506
H ×8 at 0.5247 0.7595 0.0011
H ×8 at 0.9571 0.9298 0.0547
H ×8 at 0.7147 0.7896 0.5512
H ×8 at 0.8340 0.0979 0.0079
C ×8 at 0.5302 0.3349 0.0561
C ×8 at 0.0624 0.7150 0.4446
N ×8 at 0.9766 0.3957 0.5170
Cl ×8 at 0.5142 0.3880 0.5418
Cl ×8 at 0.7725 0.9884 0.2274
Volume 284.9 Å³ per formula unit, formation energy -1416 kJ/mol

---

### CuH11C4N2O10
Space group P-1 (No. 2), 56 atoms in the conventional cell
Cell: a = 6.976 Å, b = 8.607 Å, c = 8.873 Å, α = 107.39 °, β = 97.66 °, γ = 94.93 °
Cu ×1 at 0.0000 0.0000 0.0000
Cu ×1 at 0.5000 0.0000 0.5000
H ×2 at 0.4015 0.6178 0.6944
H ×2 at 0.2013 0.2628 0.2805
H ×2 at 0.9920 0.2653 0.3494
H ×2 at 0.2048 0.3238 0.4758
H ×2 at 0.1251 0.4425 0.3629
H ×2 at 0.2785 0.4984 0.9751
H ×2 at 0.3518 0.3120 0.9197
H ×2 at 0.1507 0.3515 0.8142
H ×2 at 0.1430 0.3343 0.9931
H ×2 at 0.9942 0.9578 0.3316
H ×2 at 0.7851 0.9926 0.2674
C ×2 at 0.6301 0.0007 0.8664
C ×2 at 0.7176 0.1831 0.9538
C ×2 at 0.5717 0.3289 0.6388
C ×2 at 0.7722 0.2648 0.6340
N ×2 at 0.1300 0.3254 0.3692
N ×2 at 0.2317 0.3736 0.9255
O ×2 at 0.7401 0.8958 0.8894
O ×2 at 0.8955 0.2062 0.0199
O ×2 at 0.4692 0.9676 0.7801
O ×2 at 0.6152 0.2922 0.9496
O ×2 at 0.4238 0.2188 0.5749
O ×2 at 0.7651 0.1086 0.5852
O ×2 at 0.5671 0.4763 0.7022
O ×2 at 0.9237 0.3634 0.6774
O ×2 at 0.9202 0.9963 0.2528
O ×2 at 0.2914 0.6690 0.6568
Volume 249.7 Å³ per formula unit, formation energy -2356 kJ/mol

---

### CdC2N2
Space group P4_2nm (No. 102), 10 atoms in the conventional cell
Cell: a = 6.522 Å, c = 6.119 Å
Cd ×2 at 0.5000 0.5000 0.2677
C ×4 at 0.7051 0.2949 0.4463
N ×4 at 0.3124 0.3124 0.0447
Volume 130.1 Å³ per formula unit, formation energy 156 kJ/mol

---

### Rb2AgCeI6
Space group Fm-3m (No. 225), 40 atoms in the conventional cell
Cell: a = 12.069 Å
Rb ×8 at 0.7500 0.2500 0.7500
Ce ×4 at 0.0000 0.0000 0.0000
Ag ×4 at 0.0000 0.0000 0.5000
I ×24 at 0.7452 0.0000 0.0000
Volume 439.5 Å³ per formula unit, formation energy -1324 kJ/mol

---

### Li6V3P8O29
Space group P1 (No. 1), 92 atoms in the conventional cell
Cell: a = 9.542 Å, b = 9.601 Å, c = 13.844 Å, α = 88.76 °, β = 89.37 °, γ = 60.31 °
Li: neighbours 3 to 5 O at 1.80–2.47 Å
V: neighbours 6 O at 1.76–2.04 Å
P: neighbours 4 O at 1.46–1.61 Å
O: neighbours 1 to 2 P at 1.46–1.61 Å, 0 to 2 Li at 1.80–2.47 Å, 0 to 1 V at 1.76–2.04 Å
Volume 550.7 Å³ per formula unit, formation energy -11238 kJ/mol

---

### Li3CuNi3O8
Space group C2/m (No. 12), 30 atoms in the conventional cell
Cell: a = 9.797 Å, b = 5.686 Å, c = 5.836 Å, β = 125.68 °
Li ×2 at 0.5000 0.5000 0.0000
Li ×4 at 0.2500 0.2500 0.0000
Cu ×2 at 0.5000 0.5000 0.5000
Ni ×2 at 0.5000 0.0000 0.5000
Ni ×4 at 0.7500 0.2500 0.5000
O ×4 at 0.2636 0.0000 0.2556
O ×4 at 0.7558 0.0000 0.2969
O ×8 at 0.5119 0.7588 0.2904
Volume 132.0 Å³ per formula unit, formation energy -1859 kJ/mol

---

### TbPtIn
Space group P-62m (No. 189), 9 atoms in the conventional cell
Cell: a = 7.557 Å, c = 3.847 Å
Tb ×3 at 0.4069 0.0000 0.0000
In ×3 at 0.2586 0.2586 0.5000
Pt ×1 at 0.0000 0.0000 0.0000
Pt ×2 at 0.6667 0.3333 0.5000
Volume 63.4 Å³ per formula unit, formation energy -313 kJ/mol

---

### KSm2Br5
Space group P2_1/c (No. 14), 32 atoms in the conventional cell
Cell: a = 9.204 Å, b = 8.196 Å, c = 13.158 Å, β = 90.03 °
K ×4 at 0.0083 0.9553 0.8297
Sm ×4 at 0.5014 0.9744 0.8221
Sm ×4 at 0.7514 0.9266 0.5062
Br ×4 at 0.0400 0.8274 0.5905
Br ×4 at 0.7198 0.1689 0.6831
Br ×4 at 0.7334 0.6935 0.7817
Br ×4 at 0.7219 0.5427 0.5022
Br ×4 at 0.5410 0.3376 0.9006
Volume 248.2 Å³ per formula unit, formation energy -1753 kJ/mol